Crystal structures (calculated, from a machine-learned potential, ±0.05 eV per atom)

Ba4La6Mn5In5O30
Space group P1 (No. 1), 50 atoms in the conventional cell
Cell: a = 5.601 Å, b = 5.659 Å, c = 23.465 Å, α = 89.92 °, β = 83.52 °, γ = 60.61 °
Ba ×1 at 0.6005 0.9489 0.8477; neighbours 12 O at 2.75–3.00 Å
Ba ×1 at 0.2012 0.6608 0.9448; neighbours 12 O at 2.68–3.01 Å
Ba ×1 at 0.0021 0.2324 0.7525; neighbours 12 O at 2.69–2.98 Å
Ba ×1 at 0.7864 0.8351 0.5551; neighbours 12 O at 2.62–3.32 Å
La ×1 at 0.3818 0.5465 0.6614; neighbours 12 O at 2.52–3.34 Å
La ×1 at 0.1824 0.1474 0.4562; neighbours 11 O at 2.34–3.28 Å
La ×1 at 0.0290 0.7305 0.2485; neighbours 10 O at 2.32–3.39 Å
La ×1 at 0.6025 0.4317 0.3555; neighbours 11 O at 2.33–3.35 Å
La ×1 at 0.8087 0.3603 0.0343; neighbours 10 O at 2.46–3.21 Å
La ×1 at 0.3960 0.0854 0.1361; neighbours 10 O at 2.34–3.39 Å
Mn ×1 at 0.9014 0.3008 0.8948; neighbours 6 O at 1.80–2.20 Å
Mn ×1 at 0.5063 0.0078 0.9935; neighbours 6 O at 1.86–2.03 Å
Mn ×1 at 0.7071 0.8747 0.7016; neighbours 6 O at 1.87–2.02 Å
Mn ×1 at 0.3016 0.5871 0.8002; neighbours 6 O at 1.92–2.23 Å
Mn ×1 at 0.4962 0.4827 0.5038; neighbours 6 O at 1.88–1.95 Å
In ×1 at 0.0900 0.1851 0.6016; neighbours 6 O at 2.10–2.18 Å
In ×1 at 0.3119 0.0954 0.2997; neighbours 6 O at 2.09–2.15 Å
In ×1 at 0.8917 0.7985 0.4045; neighbours 6 O at 2.09–2.15 Å
In ×1 at 0.0913 0.7294 0.0958; neighbours 6 O at 2.10–2.17 Å
In ×1 at 0.7167 0.4057 0.1986; neighbours 6 O at 2.11–2.15 Å
O ×1 at 0.7029 0.6835 0.9481; neighbours 2 Mn at 1.86–2.20 Å, 1 La at 2.64 Å, 3 Ba at 2.72–2.88 Å
O ×1 at 0.6035 0.4560 0.8493; neighbours 2 Mn at 1.91–1.98 Å, 4 Ba at 2.78–2.88 Å
O ×1 at 0.6774 0.1980 0.9496; neighbours 2 Mn at 1.98 Å, 1 La at 2.52 Å, 3 Ba at 2.68–3.01 Å
O ×1 at 0.5101 0.2169 0.7421; neighbours 2 Mn at 1.88–2.21 Å, 1 La at 2.56 Å, 3 Ba at 2.79–2.87 Å
O ×1 at 0.4358 0.9825 0.6514; neighbours 1 Mn at 1.89 Å, 1 In at 2.18 Å, 2 La at 2.64–3.06 Å, 2 Ba at 2.66–2.98 Å
O ×1 at 0.4969 0.7200 0.7474; neighbours 2 Mn at 1.95–2.01 Å, 1 La at 2.52 Å, 3 Ba at 2.84–2.94 Å
O ×1 at 0.1065 0.4430 0.8512; neighbours 2 Mn at 1.91–1.97 Å, 4 Ba at 2.74–2.89 Å
O ×1 at 0.1743 0.1653 0.9521; neighbours 2 Mn at 1.99–2.01 Å, 1 La at 2.46 Å, 3 Ba at 2.79–3.00 Å
O ×1 at 0.2738 0.8525 0.5377; neighbours 1 Mn at 1.95 Å, 1 In at 2.15 Å, 2 La at 2.47–3.34 Å, 2 Ba at 2.76–2.90 Å
O ×1 at 0.0800 0.9779 0.8540; neighbours 2 Mn at 1.80–2.23 Å, 4 Ba at 2.71–2.83 Å
O ×1 at 0.2689 0.5886 0.4415; neighbours 1 Mn at 1.95 Å, 1 In at 2.14 Å, 3 La at 2.42–2.97 Å, 1 Ba at 3.32 Å
O ×1 at 0.2642 0.3584 0.5415; neighbours 1 Mn at 1.90 Å, 1 In at 2.13 Å, 2 La at 2.53–3.26 Å, 2 Ba at 2.70–3.02 Å
O ×1 at 0.9241 0.9869 0.6559; neighbours 1 Mn at 1.87 Å, 1 In at 2.12 Å, 2 La at 2.57–3.12 Å, 2 Ba at 2.83 Å
O ×1 at 0.0078 0.7301 0.7531; neighbours 2 Mn at 1.92–2.02 Å, 1 La at 2.64 Å, 3 Ba at 2.79–2.83 Å
O ×1 at 0.0499 0.5073 0.3348; neighbours 2 In at 2.10–2.15 Å, 3 La at 2.37–3.01 Å
O ×1 at 0.9322 0.5270 0.6594; neighbours 1 Mn at 1.93 Å, 1 In at 2.10 Å, 2 La at 2.58–3.02 Å, 2 Ba at 2.69–2.96 Å
O ×1 at 0.1095 0.2420 0.2264; neighbours 2 In at 2.11 Å, 3 La at 2.38–3.17 Å
O ×1 at 0.0227 0.0289 0.3536; neighbours 2 In at 2.10–2.12 Å, 4 La at 2.33–3.35 Å
O ×1 at 0.7407 0.5782 0.4569; neighbours 1 Mn at 1.94 Å, 1 In at 2.14 Å, 3 La at 2.48–3.21 Å, 1 Ba at 2.83 Å
O ×1 at 0.7008 0.3892 0.5676; neighbours 1 Mn at 1.90 Å, 1 In at 2.15 Å, 2 La at 2.53–3.28 Å, 2 Ba at 2.80–2.94 Å
O ×1 at 0.9338 0.1368 0.1249; neighbours 2 In at 2.10–2.12 Å, 3 La at 2.46–3.15 Å
O ×1 at 0.7311 0.1365 0.4671; neighbours 1 Mn at 1.88 Å, 1 In at 2.15 Å, 3 La at 2.54–3.08 Å, 1 Ba at 2.62 Å
O ×1 at 0.7837 0.9197 0.0397; neighbours 1 Mn at 1.86 Å, 1 In at 2.13 Å, 3 La at 2.57–3.10 Å, 1 Ba at 2.84 Å
O ×1 at 0.7993 0.7000 0.1562; neighbours 2 In at 2.11–2.15 Å, 2 La at 2.34–2.69 Å
O ×1 at 0.6345 0.1557 0.2578; neighbours 2 In at 2.13–2.15 Å, 4 La at 2.32–3.39 Å
O ×1 at 0.5096 0.0191 0.3744; neighbours 2 In at 2.09–2.11 Å, 3 La at 2.34–3.13 Å
O ×1 at 0.4924 0.6873 0.2703; neighbours 2 In at 2.09–2.13 Å, 3 La at 2.42–3.12 Å
O ×1 at 0.3822 0.8159 0.0442; neighbours 1 Mn at 1.90 Å, 1 In at 2.17 Å, 3 La at 2.50–3.21 Å, 1 Ba at 2.94 Å
O ×1 at 0.3560 0.5455 0.1583; neighbours 2 In at 2.10 Å, 3 La at 2.49–3.21 Å
O ×1 at 0.2715 0.3437 0.0472; neighbours 1 Mn at 2.03 Å, 1 In at 2.16 Å, 3 La at 2.51–3.04 Å, 1 Ba at 2.94 Å
Volume 642.6 Å³ per formula unit, formation energy -135.49 eV per formula unit

Ho5Ru2
Space group C2/c (No. 15), 28 atoms in the conventional cell
Cell: a = 15.536 Å, b = 6.235 Å, c = 7.189 Å, β = 97.06 °
Ho ×8 at 0.0923 0.8848 0.9171; neighbours 4 Ru at 2.71–3.89 Å, 12 Ho at 3.40–3.99 Å
Ho ×8 at 0.2179 0.4213 0.8154; neighbours 3 Ru at 2.79–2.99 Å, 11 Ho at 3.36–3.99 Å
Ho ×4 at 0.0000 0.4167 0.7500; neighbours 4 Ru at 2.85–2.89 Å, 10 Ho at 3.36–3.75 Å
Ru ×8 at 0.1105 0.7107 0.5780; neighbours 9 Ho at 2.71–3.89 Å
Volume 172.8 Å³ per formula unit, formation energy -2.33 eV per formula unit

Cu3V2H2O9
Space group P-1 (No. 2), 16 atoms in the conventional cell
Cell: a = 5.522 Å, b = 6.035 Å, c = 7.391 Å, α = 77.68 °, β = 82.59 °, γ = 63.91 °
V ×2 at 0.4727 0.0047 0.2631; neighbours 4 O at 1.63–1.85 Å
Cu ×1 at 0.0000 0.5000 0.0000; neighbours 6 O at 1.83–2.47 Å
Cu ×1 at 0.5000 0.5000 0.0000; neighbours 4 O at 1.82–1.84 Å
Cu ×1 at 0.0000 0.0000 0.0000; neighbours 6 O at 1.92–2.33 Å
H ×2 at 0.0212 0.5403 0.4638; neighbours 1 H at 0.73 Å
O ×2 at 0.8263 0.3028 0.1029; neighbours 3 Cu at 1.82–1.92 Å
O ×2 at 0.3109 0.3293 0.1357; neighbours 2 Cu at 1.84–1.86 Å, 1 V at 1.85 Å
O ×2 at 0.7770 0.8619 0.1619; neighbours 1 V at 1.67 Å, 2 Cu at 1.93–2.47 Å
O ×2 at 0.7003 0.1450 0.7625; neighbours 1 V at 1.63 Å, 1 Cu at 2.33 Å
O ×1 at 0.5000 0.0000 0.5000; neighbours 2 V at 1.77 Å
Volume 216.0 Å³ per formula unit, formation energy -20.04 eV per formula unit

NdSn3
Space group Pm-3m (No. 221), 4 atoms in the conventional cell
Cell: a = 4.678 Å
Nd ×1 at 0.5000 0.5000 0.5000; neighbours 12 Sn at 3.31 Å, 6 Nd at 4.68 Å
Sn ×3 at 0.0000 0.5000 0.0000; neighbours 4 Nd at 3.31 Å, 8 Sn at 3.31 Å
Volume 102.4 Å³ per formula unit, formation energy -2.47 eV per formula unit
Same arrangement of atoms: ErAl3, CsAc3, NdIn3, LaSn3

Mn3O2F4
Space group P2_1 (No. 4), 18 atoms in the conventional cell
Cell: a = 5.642 Å, b = 4.672 Å, c = 7.804 Å, β = 92.36 °
Mn ×2 at 0.2570 0.0198 0.9988; neighbours 2 O at 1.87–1.90 Å, 4 F at 1.91–2.11 Å
Mn ×2 at 0.0852 0.5276 0.3250; neighbours 2 O at 2.08 Å, 4 F at 2.09–2.26 Å
Mn ×2 at 0.5772 0.9591 0.3178; neighbours 2 O at 1.84 Å, 4 F at 2.00–2.16 Å
O ×2 at 0.3038 0.8219 0.2095; neighbours 3 Mn at 1.84–2.08 Å
O ×2 at 0.7795 0.7104 0.2116; neighbours 3 Mn at 1.85–2.09 Å
F ×2 at 0.9629 0.7825 0.9016; neighbours 3 Mn at 1.93–2.12 Å
F ×2 at 0.4628 0.7538 0.8946; neighbours 3 Mn at 1.91–2.16 Å
F ×2 at 0.6145 0.7572 0.5672; neighbours 3 Mn at 2.00–2.25 Å
F ×2 at 0.1415 0.6678 0.5780; neighbours 3 Mn at 2.01–2.26 Å
Volume 102.8 Å³ per formula unit, formation energy -22.69 eV per formula unit

Na14Sc6Nb2Si9S3O48
Space group P1 (No. 1), 246 atoms in the conventional cell
Cell: a = 8.971 Å, b = 15.573 Å, c = 22.139 Å, α = 89.57 °, β = 89.96 °, γ = 89.92 °
Na: neighbours 5 to 8 O at 2.25–3.05 Å
Sc: neighbours 6 O at 1.92–2.46 Å
Nb: neighbours 6 O at 1.83–2.28 Å
Si: neighbours 4 O at 1.58–1.74 Å
S: neighbours 4 O at 1.45–1.49 Å
O: neighbours 0 to 1 S at 1.45–1.49 Å, 0 to 1 Sc at 1.92–2.46 Å, 0 to 1 Si at 1.58–1.74 Å, 0 to 3 Na at 2.25–3.05 Å, 0 to 1 Nb at 1.83–2.28 Å
Volume 1030.9 Å³ per formula unit, formation energy -232.57 eV per formula unit

Ag2MgGe2O6
Space group Cm (No. 8), 22 atoms in the conventional cell
Cell: a = 12.541 Å, b = 2.923 Å, c = 8.326 Å, β = 108.98 °
Mg ×2 at 0.5897 0.5000 0.5558; neighbours 5 O at 2.01–2.09 Å
Ag ×2 at 0.7864 0.0000 0.0565; neighbours 3 O at 2.08–2.75 Å
Ag ×2 at 0.3226 0.0000 0.3780; neighbours 2 O at 2.09–2.11 Å
Ge ×2 at 0.5355 0.0000 0.8391; neighbours 4 O at 1.74–1.77 Å
Ge ×2 at 0.5484 0.0000 0.2302; neighbours 6 O at 1.85–1.98 Å
O ×2 at 0.6342 0.0000 0.7329; neighbours 1 Ge at 1.74 Å, 2 Mg at 2.02 Å, 1 Ag at 2.75 Å
O ×2 at 0.6494 0.5000 0.3491; neighbours 2 Ge at 1.98 Å, 1 Mg at 2.09 Å, 1 Ag at 2.11 Å
O ×2 at 0.6150 0.0000 0.0540; neighbours 2 Ge at 1.74–1.91 Å, 1 Ag at 2.14 Å
O ×2 at 0.4953 0.0000 0.4127; neighbours 1 Ge at 1.85 Å, 2 Mg at 2.01 Å, 1 Ag at 2.09 Å
O ×2 at 0.4531 0.5000 0.7701; neighbours 2 Ge at 1.77 Å
O ×2 at 0.4608 0.5000 0.1215; neighbours 2 Ge at 1.88 Å, 1 Ag at 2.08 Å
Volume 144.3 Å³ per formula unit, formation energy -17.81 eV per formula unit

TaTc2Al
Space group Fm-3m (No. 225), 16 atoms in the conventional cell
Cell: a = 6.205 Å
Ta ×4 at 0.5000 0.5000 0.0000; neighbours 8 Tc at 2.69 Å, 6 Al at 3.10 Å
Al ×4 at 0.5000 0.0000 0.0000; neighbours 8 Tc at 2.69 Å, 6 Ta at 3.10 Å
Tc ×8 at 0.7500 0.7500 0.7500; neighbours 4 Al at 2.69 Å, 4 Ta at 2.69 Å, 6 Tc at 3.10 Å
Volume 59.7 Å³ per formula unit, formation energy -1.71 eV per formula unit
Same arrangement of atoms: RhPtZn2, LiRhIn2, Hf2IrRh, MgPd2Ge

---

Crystal structures (±5 kJ/mol per atom)

### Rb2V3O8
Space group P4bm (No. 100), 26 atoms in the conventional cell
Cell: a = 8.913 Å, c = 5.460 Å
Rb ×4; neighbours 10 O at 2.83–3.56 Å
V ×4; neighbours 4 O at 1.63–1.81 Å
V ×2; neighbours 5 O at 1.60–1.96 Å
O ×2; neighbours 1 V at 1.60 Å, 4 Rb at 3.56 Å
O ×8; neighbours 2 V at 1.71–1.96 Å, 2 Rb at 2.96–3.25 Å
O ×2; neighbours 2 V at 1.81 Å, 2 Rb at 2.87 Å
O ×4; neighbours 1 V at 1.63 Å, 3 Rb at 2.83–2.96 Å
Volume 216.9 Å³ per formula unit, formation energy -3113 kJ/mol
Same arrangement of atoms: K2V3O8

### YCu5
Space group P6/mmm (No. 191), 6 atoms in the conventional cell
Cell: a = 5.012 Å, c = 4.070 Å
Y ×1; neighbours 18 Cu at 2.89–3.23 Å, 2 Y at 4.07 Å
Cu ×2; neighbours 9 Cu at 2.50–2.89 Å, 3 Y at 2.89 Å
Cu ×3; neighbours 8 Cu at 2.50 Å, 4 Y at 3.23 Å
Volume 88.5 Å³ per formula unit, formation energy -97 kJ/mol
Same arrangement of atoms: YRh5, SmCo5, CePt5, GdRh5

### Cu17Se10
Space group Cm (No. 8), 54 atoms in the conventional cell
Cell: a = 7.057 Å, b = 4.019 Å, c = 32.854 Å, β = 93.87 °
Cu ×2; neighbours 4 Se at 2.29–2.54 Å
Cu ×2; neighbours 4 Se at 2.39–2.50 Å
Cu ×2; neighbours 4 Se at 2.38–2.90 Å
Cu ×2; neighbours 4 Se at 2.42–2.55 Å
Cu ×2; neighbours 4 Se at 2.37–2.45 Å
Cu ×2; neighbours 3 Se at 2.38 Å
Cu ×2; neighbours 4 Se at 2.44–2.53 Å
Cu ×2; neighbours 4 Se at 2.43–2.56 Å
Cu ×2; neighbours 4 Se at 2.35–2.52 Å
Cu ×2; neighbours 4 Se at 2.34–2.97 Å
Cu ×2; neighbours 4 Se at 2.42–2.47 Å
Cu ×2; neighbours 4 Se at 2.38–3.13 Å, 3 Cu at 2.48 Å
Cu ×2; neighbours 3 Cu at 2.48 Å, 3 Se at 2.65–2.71 Å
Cu ×2; neighbours 4 Se at 2.51–2.64 Å
Cu ×2; neighbours 6 Se at 2.86–3.05 Å
Cu ×2; neighbours 4 Se at 2.48–2.59 Å
Cu ×2; neighbours 4 Se at 2.47–2.75 Å
Se ×2; neighbours 10 Cu at 2.47–2.94 Å
Se ×2; neighbours 4 Cu at 2.29–2.40 Å
Se ×2; neighbours 7 Cu at 2.39–2.90 Å
Se ×2; neighbours 5 Cu at 2.38–2.50 Å
Se ×2; neighbours 5 Cu at 2.37–2.44 Å
Se ×2; neighbours 7 Cu at 2.44–2.56 Å
Se ×2; neighbours 7 Cu at 2.47–2.53 Å
Se ×2; neighbours 4 Cu at 2.34 Å
Se ×2; neighbours 11 Cu at 2.51–3.13 Å
Se ×2; neighbours 8 Cu at 2.38–2.97 Å
Volume 464.9 Å³ per formula unit, formation energy -360 kJ/mol

### Rb2CdO2
Space group Pbcn (No. 60), 20 atoms in the conventional cell
Cell: a = 10.564 Å, b = 6.336 Å, c = 6.194 Å
Rb ×8; neighbours 4 O at 2.75–2.99 Å
Cd ×4; neighbours 4 O at 2.18–2.27 Å
O ×8; neighbours 2 Cd at 2.18–2.27 Å, 4 Rb at 2.75–2.99 Å
Volume 103.6 Å³ per formula unit, formation energy -632 kJ/mol

### SrMg14VO16
Space group Pmmm (No. 47), 32 atoms in the conventional cell
Cell: a = 4.318 Å, b = 8.509 Å, c = 8.581 Å
Sr ×1; neighbours 6 O at 2.16–2.31 Å
Mg ×1; neighbours 6 O at 2.07–2.16 Å
Mg ×1; neighbours 6 O at 1.94–2.19 Å
Mg ×2; neighbours 6 O at 2.08–2.21 Å
Mg ×2; neighbours 6 O at 2.13–2.16 Å
Mg ×2; neighbours 6 O at 2.11–2.16 Å
Mg ×2; neighbours 6 O at 2.05–2.21 Å
Mg ×4; neighbours 6 O at 2.08–2.19 Å
V ×1; neighbours 6 O at 2.01–2.18 Å
O ×2; neighbours 5 Mg at 2.07–2.16 Å, 1 V at 2.18 Å
O ×2; neighbours 5 Mg at 1.94–2.19 Å, 1 Sr at 2.31 Å
O ×4; neighbours 6 Mg at 2.13–2.16 Å
O ×1; neighbours 4 Mg at 2.08–2.14 Å, 2 V at 2.16 Å
O ×1; neighbours 2 Sr at 2.16 Å, 4 Mg at 2.21 Å
O ×1; neighbours 6 Mg at 2.11–2.16 Å
O ×1; neighbours 6 Mg at 2.05–2.16 Å
O ×2; neighbours 1 V at 2.01 Å, 4 Mg at 2.16–2.18 Å, 1 Sr at 2.28 Å
O ×2; neighbours 6 Mg at 2.08–2.19 Å
Volume 315.3 Å³ per formula unit, formation energy -9117 kJ/mol

### UMo5O16
Space group P2 (No. 3), 22 atoms in the conventional cell
Cell: a = 7.177 Å, b = 4.101 Å, c = 9.824 Å, β = 90.18 °
U ×1; neighbours 8 O at 2.05–2.46 Å
Mo ×2; neighbours 6 O at 1.70–2.41 Å
Mo ×1; neighbours 6 O at 1.69–2.41 Å
Mo ×2; neighbours 6 O at 1.70–2.41 Å
O ×2; neighbours 2 Mo at 1.70–2.41 Å
O ×2; neighbours 2 Mo at 1.70–2.41 Å
O ×2; neighbours 2 Mo at 1.87 Å
O ×2; neighbours 2 Mo at 1.98 Å, 1 U at 2.40 Å
O ×2; neighbours 2 Mo at 1.86 Å
O ×2; neighbours 2 Mo at 1.95 Å, 1 U at 2.46 Å
O ×1; neighbours 2 Mo at 1.69–2.41 Å
O ×2; neighbours 2 Mo at 1.97 Å, 1 U at 2.42 Å
O ×1; neighbours 2 U at 2.05 Å
Volume 289.2 Å³ per formula unit, formation energy -4724 kJ/mol